## Polymorphs of K2W3TeO12 (calculated, machine-learned potential, ±7 meV/atom)

1) P2_1/c, 264.6 Å³ per formula unit, relative energy 0 meV/atom; a = 7.266 Å, b = 11.440 Å, c = 14.658 Å, β = 119.7 °
   K: 8 O at 2.58–3.52 Å
   Te: 3 O at 1.86–1.89 Å
   W: 6 O at 1.73–2.12 Å
   O: 0 to 1 Te at 1.86–1.89 Å, 1 to 2 W at 1.73–2.12 Å, 0 to 2 K at 2.58–3.52 Å

2) P1, 264.5 Å³ per formula unit, relative energy 0 meV/atom; a = 7.265 Å, b = 11.435 Å, c = 12.735 Å, α = 90.0 °, β = 90.0 °, γ = 90.1 °
   K: 8 O at 2.58–3.52 Å
   Te: 3 O at 1.86–1.89 Å
   W: 6 O at 1.73–2.12 Å
   O: 1 to 2 W at 1.73–2.12 Å, 0 to 2 K at 2.58–3.52 Å, 0 to 1 Te at 1.86–1.89 Å

---

## Polymorphs of MoW3Te2Se6 (±8 kJ/mol)

a) P3m1, 346.3 Å³ per formula unit, energy above the lowest 0.0 kJ/mol; a = 3.330 Å, c = 36.051 Å
   Te: 3 Mo at 2.68 Å
   Mo: 6 Te at 2.68 Å, 6 Mo at 3.33 Å
   W: 6 Se at 2.53 Å
   Se: 3 W at 2.53 Å

b) P3m1, 346.0 Å³ per formula unit, energy above the lowest 23.3 kJ/mol; a = 3.333 Å, c = 35.978 Å
   Te: 3 W at 2.69 Å
   Mo: 6 Se at 2.53 Å
   W: 0 to 6 Se at 2.54 Å, 0 to 6 Te at 2.69 Å, 0 to 6 W at 3.33 Å
   Se: 0 to 3 W at 2.54 Å, 0 to 3 Mo at 2.53 Å

c) P3m1, 339.5 Å³ per formula unit, energy above the lowest 1.6 kJ/mol; a = 3.330 Å, c = 35.343 Å
   Te: 3 Mo at 2.68 Å
   Mo: 6 Te at 2.68 Å, 6 Mo at 3.33 Å
   W: 6 Se at 2.53 Å
   Se: 3 W at 2.53 Å

---

## Crystal structure (±0.03 eV/atom)

### MoW3Te4Se4
Space group P3m1 (No. 156), 12 atoms in the conventional cell
Cell: a = 3.392 Å, c = 36.236 Å
Te ×1 at 0.3333 0.6667 0.3345; neighbours 3 W at 2.70 Å
Te ×1 at 0.3333 0.6667 0.7052; neighbours 3 W at 2.69 Å
Te ×1 at 0.3333 0.6667 0.2321; neighbours 3 W at 2.70 Å
Te ×1 at 0.3333 0.6667 0.6029; neighbours 3 W at 2.70 Å
Mo ×1 at 0.3333 0.6667 0.4686; neighbours 6 Se at 2.55 Å
W ×1 at 0.3333 0.6667 0.0969; neighbours 6 Se at 2.55 Å
W ×1 at 0.6667 0.3333 0.2833; neighbours 6 Te at 2.70 Å, 6 W at 3.39 Å
W ×1 at 0.6667 0.3333 0.6541; neighbours 6 Te at 2.69 Å, 6 W at 3.39 Å
Se ×1 at 0.6667 0.3333 0.0519; neighbours 3 W at 2.55 Å
Se ×1 at 0.6667 0.3333 0.4237; neighbours 3 Mo at 2.55 Å
Se ×1 at 0.6667 0.3333 0.1420; neighbours 3 W at 2.55 Å
Se ×1 at 0.6667 0.3333 0.5135; neighbours 3 Mo at 2.55 Å
Volume 361.0 Å³ per formula unit, formation energy -0.364 eV/atom

---

## Lowest-energy products of mixtures of solids, 0 K

WTe2 + 2 Eu ⟶ W + 2 EuTe
Formation energies (eV): WTe2 -0.467; Eu 0.000; W 0.000; EuTe -4.002.
ΔE = 1×(0.000) + 2×(-4.002) − 1×(-0.467) − 2×(0.000) ≈ -7.54 ± 0.19 eV

TaBr5 + RuBr3: no products of lower energy found

CrO3 + 3 Mg ⟶ Cr + 3 MgO
Formation energies (eV): CrO3 -6.080; Mg 0.000; Cr 0.000; MgO -6.257.
ΔE = 1×(0.000) + 3×(-6.257) − 1×(-6.080) − 3×(0.000) ≈ -12.69 ± 0.14 eV

2 SbCl3 + 3 Zn ⟶ 2 Sb + 3 ZnCl2
Formation energies (eV): SbCl3 -4.0520; Zn 0.0000; Sb 0.0000; ZnCl2 -4.3531.
ΔE = 2×(0.0000) + 3×(-4.3531) − 2×(-4.0520) − 3×(0.0000) ≈ -4.96 ± 0.2 eV

3 CdTe + 2 Er ⟶ 3 Cd + Er2Te3
Formation energies (eV): CdTe -1.063; Er 0.000; Cd 0.000; Er2Te3 -8.255.
ΔE = 3×(0.000) + 1×(-8.255) − 3×(-1.063) − 2×(0.000) ≈ -5.07 ± 0.3 eV

LaBr3 + EuBr2: no products of lower energy found

SmN + AcN: no products of lower energy found

Eu2S3 + Th ⟶ 2 EuS + ThS
Formation energies (eV): Eu2S3 -10.059; Th 0.000; EuS -4.955; ThS -4.068.
ΔE = 2×(-4.955) + 1×(-4.068) − 1×(-10.059) − 1×(0.000) ≈ -3.92 ± 0.5 eV

GeS + Pt ⟶ PtGeS
Formation energies (eV): GeS -0.61; Pt 0.00; PtGeS -1.95.
ΔE = 1×(-1.95) − 1×(-0.61) − 1×(0.00) = -1.34 ± 0.1 eV

Sm2S3 + Fe: no products of lower energy found

---

## Polymorphs of MoW3Te2Se4S2 (±1.9 kcal/mol)

a) P3m1, 338.3 Å³ per formula unit, relative energy 10.1 kcal/mol
   Te: 3 W at 2.69 Å, 6 Te at 3.30 Å
   Mo: 6 S at 2.44 Å
   W: 0 to 6 Te at 2.69 Å, 0 to 6 W at 3.30 Å, 0 to 6 Se at 2.53 Å
   Se: 3 W at 2.53 Å
   S: 3 Mo at 2.44 Å
b) P3m1, 333.2 Å³ per formula unit, relative energy 9.9 kcal/mol
   Te: 3 W at 2.69 Å, 6 Te at 3.30 Å
   Mo: 6 S at 2.44 Å
   W: 0 to 6 Se at 2.53 Å, 0 to 6 Te at 2.69 Å, 0 to 6 W at 3.30 Å
   Se: 3 W at 2.53 Å
   S: 3 Mo at 2.44 Å
c) P3m1, 331.0 Å³ per formula unit, relative energy 10.6 kcal/mol
   Te: 3 W at 2.68 Å, 6 Te at 3.30 Å
   Mo: 6 S at 2.44 Å
   W: 0 to 6 Se at 2.53 Å, 0 to 6 Te at 2.68 Å, 0 to 6 W at 3.30 Å
   Se: 3 W at 2.53 Å
   S: 3 Mo at 2.44 Å
d) P3m1, 327.1 Å³ per formula unit, relative energy 6.5 kcal/mol
   Te: 3 W at 2.68 Å, 6 Te at 3.30 Å
   Mo: 6 Se at 2.52 Å
   W: 0 to 6 S at 2.44 Å, 0 to 6 Se at 2.53 Å, 0 to 6 Te at 2.68 Å, 0 to 6 W at 3.30 Å
   Se: 0 to 3 W at 2.53 Å, 0 to 3 Mo at 2.52 Å
   S: 3 W at 2.44 Å
e) P3m1, 333.2 Å³ per formula unit, relative energy 5.9 kcal/mol
   Te: 3 W at 2.69 Å, 6 Te at 3.30 Å
   Mo: 6 Se at 2.52 Å
   W: 0 to 6 S at 2.44 Å, 0 to 6 Te at 2.69 Å, 0 to 6 W at 3.30 Å, 0 to 6 Se at 2.53 Å
   Se: 0 to 3 W at 2.53 Å, 0 to 3 Mo at 2.52 Å
   S: 3 W at 2.44 Å
f) P3m1, 327.1 Å³ per formula unit, relative energy 6.3 kcal/mol
   Te: 3 W at 2.68 Å, 6 Te at 3.30 Å
   Mo: 6 Se at 2.52 Å
   W: 0 to 6 Se at 2.53 Å, 0 to 6 S at 2.44 Å, 0 to 6 Te at 2.68 Å, 0 to 6 W at 3.30 Å
   Se: 0 to 3 W at 2.53 Å, 0 to 3 Mo at 2.52 Å
   S: 3 W at 2.44 Å
g) P3m1, 337.3 Å³ per formula unit, relative energy 0.0 kcal/mol
   Te: 3 Mo at 2.68 Å, 6 Te at 3.30 Å
   Mo: 6 Te at 2.68 Å, 6 Mo at 3.30 Å
   W: 0 to 6 S at 2.44 Å, 0 to 6 Se at 2.53 Å
   Se: 3 W at 2.53 Å
   S: 3 W at 2.44 Å
h) P3m1, 338.2 Å³ per formula unit, relative energy 0.0 kcal/mol
   Te: 3 Mo at 2.68 Å, 6 Te at 3.30 Å
   Mo: 6 Te at 2.68 Å, 6 Mo at 3.30 Å
   W: 0 to 6 S at 2.44 Å, 0 to 6 Se at 2.53 Å
   Se: 3 W at 2.53 Å
   S: 3 W at 2.44 Å

---

## Polymorphs of MoWTe3S (±4 kJ/mol)

1) P3m1, 187.0 Å³ per formula unit, relative energy 19.0 kJ/mol; a = 3.415 Å, c = 37.034 Å
   Te: 0 to 3 W at 2.70 Å, 0 to 3 Mo at 2.70 Å
   Mo: 0 to 6 S at 2.47 Å, 0 to 6 Te at 2.70 Å, 0 to 6 Mo at 3.42 Å
   W: 6 Te at 2.70 Å, 6 W at 3.42 Å
   S: 3 Mo at 2.47 Å

2) P3m1, 186.8 Å³ per formula unit, relative energy 0.0 kJ/mol; a = 3.408 Å, c = 37.148 Å
   Te: 0 to 3 Mo at 2.69 Å, 0 to 3 W at 2.70 Å
   Mo: 6 Te at 2.69 Å, 6 Mo at 3.41 Å
   W: 0 to 6 Te at 2.70 Å, 0 to 6 W at 3.41 Å, 0 to 6 S at 2.47 Å
   S: 3 W at 2.47 Å

3) P3m1, 181.6 Å³ per formula unit, relative energy 18.8 kJ/mol; a = 3.418 Å, c = 35.883 Å
   Te: 0 to 3 W at 2.70 Å, 0 to 3 Mo at 2.70 Å
   Mo: 0 to 6 Te at 2.70 Å, 0 to 6 Mo at 3.42 Å, 0 to 6 S at 2.47 Å
   W: 6 Te at 2.70 Å, 6 W at 3.42 Å
   S: 3 Mo at 2.47 Å